Relaxed crystal structures (computed, machine-learned potential, ±1.2 kcal/mol per atom)

### Na4Mg2Sc2SiS5O24
Space group P1 (No. 1), 114 atoms in the conventional cell
Cell: a = 8.723 Å, b = 8.782 Å, c = 21.980 Å, α = 89.25 °, β = 89.51 °, γ = 60.23 °
Na: neighbours 6 to 8 O at 2.22–3.04 Å
Mg: neighbours 6 O at 1.90–2.25 Å
Sc: neighbours 6 O at 1.89–2.23 Å
Si: neighbours 4 O at 1.59–1.67 Å
S: neighbours 4 O at 1.44–1.49 Å
O: neighbours 0 to 1 S at 1.44–1.49 Å, 0 to 1 Mg at 1.90–2.25 Å, 0 to 3 Na at 2.22–3.04 Å, 0 to 1 Sc at 1.89–2.23 Å, 0 to 1 Si at 1.59–1.67 Å
Volume 487.1 Å³ per formula unit, formation energy -2103 kcal/mol

### SmCu4Ga8
Space group P6/mmm (No. 191), 39 atoms in the conventional cell
Cell: a = 8.888 Å, c = 8.763 Å
Sm ×1 at 0.0000 0.0000 0.0000; neighbours 8 Ga at 2.98–3.06 Å, 12 Cu at 3.33 Å
Sm ×2 at 0.6667 0.3333 0.5000; neighbours 14 Ga at 3.10–3.24 Å, 6 Cu at 3.42 Å
Ga ×6 at 0.0000 0.5000 0.2737; neighbours 4 Cu at 2.58 Å, 6 Ga at 2.70–2.80 Å, 2 Sm at 3.24 Å
Ga ×4 at 0.6667 0.3333 0.1458; neighbours 4 Ga at 2.56–2.80 Å, 3 Cu at 2.69 Å, 1 Sm at 3.10 Å
Ga ×2 at 0.0000 0.0000 0.3404; neighbours 6 Cu at 2.72 Å, 7 Ga at 2.80–2.97 Å, 1 Sm at 2.98 Å
Ga ×6 at 0.0000 0.6557 0.0000; neighbours 4 Cu at 2.60 Å, 3 Ga at 2.77 Å, 1 Sm at 3.06 Å
Ga ×6 at 0.0000 0.7054 0.5000; neighbours 6 Ga at 2.62–2.97 Å, 4 Cu at 2.64 Å, 2 Sm at 3.15 Å
Cu ×12 at 0.3345 0.1672 0.2403; neighbours 2 Cu at 2.57 Å, 8 Ga at 2.58–2.72 Å, 2 Sm at 3.33–3.42 Å
Volume 199.8 Å³ per formula unit, formation energy -87 kcal/mol

### MgFe3PO7
Space group Cm (No. 8), 24 atoms in the conventional cell
Cell: a = 6.522 Å, b = 8.408 Å, c = 5.323 Å, β = 105.06 °
Mg ×2 at 0.7764 0.5000 0.3746; neighbours 6 O at 1.98–2.50 Å
Fe ×4 at 0.1748 0.6848 0.4716; neighbours 5 O at 1.95–2.28 Å
Fe ×2 at 0.9660 0.5000 0.8684; neighbours 5 O at 1.86–2.09 Å
P ×2 at 0.4988 0.5000 0.9608; neighbours 4 O at 1.53–1.54 Å
O ×4 at 0.0531 0.1439 0.1463; neighbours 1 P at 1.54 Å, 1 Mg at 2.04 Å, 1 Fe at 2.23 Å
O ×2 at 0.6412 0.5000 0.7736; neighbours 1 P at 1.53 Å, 1 Fe at 2.05 Å, 1 Mg at 2.50 Å
O ×4 at 0.9135 0.6723 0.6115; neighbours 3 Fe at 1.95–2.03 Å, 1 Mg at 1.98 Å
O ×2 at 0.2664 0.5000 0.7952; neighbours 1 P at 1.54 Å, 3 Fe at 2.09–2.28 Å
O ×2 at 0.0427 0.5000 0.2309; neighbours 3 Fe at 1.86–2.06 Å, 1 Mg at 2.07 Å
Volume 140.9 Å³ per formula unit, formation energy -555 kcal/mol

### BaCaNdMnO6
Space group P1 (No. 1), 10 atoms in the conventional cell
Cell: a = 5.596 Å, b = 5.669 Å, c = 5.676 Å, α = 91.53 °, β = 118.69 °, γ = 118.38 °
Ba ×1 at 0.5030 0.2504 0.7542; neighbours 12 O at 2.60–3.21 Å
Ca ×1 at 0.0012 0.0035 0.0064; neighbours 6 O at 2.22–2.29 Å
Nd ×1 at 0.4910 0.7197 0.2616; neighbours 10 O at 2.36–3.32 Å
Mn ×1 at 0.0118 0.5088 0.5021; neighbours 6 O at 1.80–1.96 Å
O ×1 at 0.4606 0.7012 0.6729; neighbours 1 Mn at 1.85 Å, 1 Ca at 2.25 Å, 2 Nd at 2.42–3.26 Å, 2 Ba at 2.71–3.01 Å
O ×1 at 0.5376 0.3274 0.2938; neighbours 1 Mn at 1.96 Å, 1 Ca at 2.22 Å, 2 Nd at 2.36–3.32 Å, 2 Ba at 2.74–2.98 Å
O ×1 at 0.0626 0.3600 0.8117; neighbours 1 Mn at 1.93 Å, 1 Ca at 2.29 Å, 1 Nd at 2.37 Å, 2 Ba at 2.73–2.96 Å
O ×1 at 0.0284 0.6856 0.2268; neighbours 1 Mn at 1.89 Å, 1 Ca at 2.24 Å, 2 Nd at 2.41–3.20 Å, 2 Ba at 2.67–3.17 Å
O ×1 at 0.0103 0.7763 0.6795; neighbours 1 Mn at 1.80 Å, 1 Ca at 2.27 Å, 2 Nd at 2.58–3.26 Å, 2 Ba at 2.60–3.21 Å
O ×1 at 0.8933 0.1672 0.2909; neighbours 1 Mn at 1.88 Å, 1 Ca at 2.29 Å, 1 Nd at 2.39 Å, 2 Ba at 2.93–2.99 Å
Volume 131.2 Å³ per formula unit, formation energy -636 kcal/mol

Relaxed crystal structures (±0.7 kcal/mol per atom)

CsGa2P5O16
Space group Pc (No. 7), 48 atoms in the conventional cell
Cell: a = 7.426 Å, b = 9.205 Å, c = 10.177 Å, β = 112.49 °
Cs ×2 at 0.9814 0.6970 0.7339; neighbours 15 O at 3.09–3.90 Å
Ga ×2 at 0.9149 0.1304 0.6272; neighbours 6 O at 1.90–2.03 Å
Ga ×2 at 0.3563 0.6380 0.5197; neighbours 6 O at 1.88–2.07 Å
P ×2 at 0.1020 0.0850 0.9610; neighbours 4 O at 1.50–1.62 Å
P ×2 at 0.4998 0.0445 0.0006; neighbours 4 O at 1.49–1.61 Å
P ×2 at 0.2648 0.6278 0.1884; neighbours 4 O at 1.50–1.63 Å
P ×2 at 0.5513 0.2039 0.3611; neighbours 4 O at 1.47–1.60 Å
P ×2 at 0.6004 0.3608 0.6181; neighbours 4 O at 1.49–1.60 Å
O ×2 at 0.3131 0.0069 0.0320; neighbours 2 P at 1.58–1.62 Å
O ×2 at 0.4763 0.7172 0.9706; neighbours 2 P at 1.60 Å, 1 Cs at 3.55 Å
O ×2 at 0.1320 0.2467 0.9793; neighbours 1 P at 1.51 Å, 1 Ga at 1.88 Å, 1 Cs at 3.23 Å
O ×2 at 0.4668 0.0439 0.3572; neighbours 2 P at 1.60 Å
O ×2 at 0.2791 0.5644 0.3288; neighbours 1 P at 1.51 Å, 1 Ga at 1.93 Å, 1 Cs at 3.16 Å
O ×2 at 0.6722 0.0198 0.6153; neighbours 1 P at 1.49 Å, 1 Ga at 2.03 Å, 1 Cs at 3.67 Å
O ×2 at 0.4542 0.7298 0.7202; neighbours 1 P at 1.47 Å, 1 Ga at 2.07 Å, 2 Cs at 3.58–3.88 Å
O ×2 at 0.4840 0.3194 0.7117; neighbours 2 P at 1.56–1.63 Å
O ×2 at 0.5021 0.7968 0.4717; neighbours 1 P at 1.49 Å, 1 Ga at 1.99 Å, 1 Cs at 3.66 Å
O ×2 at 0.9878 0.9663 0.5454; neighbours 1 P at 1.50 Å, 1 Ga at 1.90 Å, 1 Cs at 3.15 Å
O ×2 at 0.5928 0.5215 0.5911; neighbours 1 P at 1.50 Å, 1 Ga at 1.95 Å, 1 Cs at 3.14 Å
O ×2 at 0.8011 0.3007 0.6833; neighbours 1 P at 1.49 Å, 1 Ga at 1.97 Å, 1 Cs at 3.85 Å
O ×2 at 0.7690 0.2017 0.4262; neighbours 1 P at 1.49 Å, 1 Ga at 2.02 Å, 1 Cs at 3.09 Å
O ×2 at 0.2137 0.4865 0.5729; neighbours 1 P at 1.51 Å, 1 Ga at 1.95 Å, 2 Cs at 3.40–3.63 Å
O ×2 at 0.1409 0.7611 0.1412; neighbours 1 P at 1.50 Å, 1 Ga at 1.91 Å, 1 Cs at 3.90 Å
O ×2 at 0.0254 0.9622 0.3079; neighbours 1 P at 1.50 Å, 1 Ga at 1.90 Å, 1 Cs at 3.21 Å
Volume 321.4 Å³ per formula unit, formation energy -1384 kcal/mol

---

Tl2SnS3
Space group C2/m (No. 12), 24 atoms in the conventional cell
Cell: a = 22.834 Å, b = 3.819 Å, c = 7.335 Å, β = 94.26 °
Tl ×4 at 0.3392 0.0000 0.7098; neighbours 6 S at 3.08–3.47 Å
Tl ×4 at 0.0075 0.5000 0.7536; neighbours 8 S at 3.22–3.40 Å
Sn ×4 at 0.1497 0.0000 0.7822; neighbours 4 S at 2.36–2.44 Å
S ×4 at 0.0856 0.0000 0.5139; neighbours 1 Sn at 2.36 Å, 6 Tl at 3.12–3.37 Å
S ×4 at 0.0892 0.0000 0.0292; neighbours 1 Sn at 2.36 Å, 6 Tl at 3.08–3.40 Å
S ×4 at 0.2167 0.5000 0.7877; neighbours 2 Sn at 2.44 Å, 2 Tl at 3.47 Å
Volume 159.5 Å³ per formula unit, formation energy -61 kcal/mol